Relaxed crystal structures (computed, ±5 kJ/mol per atom)

### CeRhPb
Space group P-62m (No. 189), 9 atoms in the conventional cell
Cell: a = 7.643 Å, c = 3.978 Å
Ce ×3 at 0.4087 0.4087 0.5000; neighbours 5 Rh at 3.05–3.12 Å, 6 Pb at 3.23–3.38 Å, 6 Ce at 3.98–4.01 Å
Rh ×1 at 0.0000 0.0000 0.5000; neighbours 6 Pb at 2.80 Å, 3 Ce at 3.12 Å
Rh ×2 at 0.6667 0.3333 0.0000; neighbours 3 Pb at 2.88 Å, 6 Ce at 3.05 Å
Pb ×3 at 0.7416 0.7416 0.0000; neighbours 4 Rh at 2.80–2.88 Å, 6 Ce at 3.23–3.38 Å, 2 Pb at 3.42 Å
Volume 67.1 Å³ per formula unit, formation energy -243 kJ/mol

### PbCe2Se4
Space group I-42d (No. 122), 28 atoms in the conventional cell
Cell: a = 8.981 Å, c = 8.972 Å
Ce ×8 at 0.6332 0.7500 0.6250; neighbours 8 Se at 2.99–3.23 Å
Pb ×4 at 0.5000 0.0000 0.2500; neighbours 8 Se at 3.05–3.23 Å
Se ×16 at 0.9248 0.6732 0.4436; neighbours 4 Ce at 2.99–3.23 Å, 2 Pb at 3.05–3.23 Å
Volume 180.9 Å³ per formula unit, formation energy -1180 kJ/mol

### Ce2ZnPb
Space group Fm-3m (No. 225), 16 atoms in the conventional cell
Cell: a = 7.625 Å
Ce ×8 at 0.7500 0.2500 0.2500; neighbours 4 Pb at 3.30 Å, 4 Zn at 3.30 Å, 6 Ce at 3.81 Å
Zn ×4 at 0.0000 0.0000 0.0000; neighbours 8 Ce at 3.30 Å
Pb ×4 at 0.0000 0.0000 0.5000; neighbours 8 Ce at 3.30 Å
Volume 110.8 Å³ per formula unit, formation energy -196 kJ/mol

### CePd3
Space group Pm-3m (No. 221), 4 atoms in the conventional cell
Cell: a = 4.117 Å
Ce ×1 at 0.5000 0.5000 0.5000; neighbours 12 Pd at 2.91 Å, 6 Ce at 4.12 Å
Pd ×3 at 0.0000 0.5000 0.0000; neighbours 4 Ce at 2.91 Å, 8 Pd at 2.91 Å
Volume 69.8 Å³ per formula unit, formation energy -349 kJ/mol